Relaxed crystal structure (calculated, from a machine-learned potential, ±3 kJ/mol per atom)

Li11V12O24F24
Space group P1 (No. 1), 71 atoms in the conventional cell
Cell: a = 4.836 Å, b = 7.822 Å, c = 21.837 Å, α = 84.47 °, β = 87.89 °, γ = 89.77 °
Li: neighbours 1 to 4 F at 1.80–2.06 Å, 0 to 4 O at 1.93–2.26 Å
V: neighbours 3 to 4 O at 1.58–2.72 Å, 2 F at 1.80–1.99 Å
O: neighbours 1 to 2 V at 1.58–2.72 Å, 0 to 1 Li at 1.93–2.26 Å
F: neighbours 1 to 2 Li at 1.80–2.06 Å, 1 V at 1.80–1.99 Å
Volume 821.6 Å³ per formula unit, formation energy −18098 kJ/mol

Relaxed crystal structures

### Li2V3O4F4
Space group P1 (No. 1), 26 atoms in the conventional cell
Cell: a = 4.925 Å, b = 5.943 Å, c = 9.916 Å, α = 106.96 °, β = 91.15 °, γ = 90.12 °
Li ×1 at 0.9432 0.3531 0.4630; neighbours 4 O at 1.82–2.09 Å
Li ×1 at 0.9376 0.8536 0.4597; neighbours 4 O at 1.81–2.03 Å
Li ×1 at 0.0240 0.8060 0.8575; neighbours 6 F at 1.97–2.19 Å
Li ×1 at 0.0249 0.3071 0.8571; neighbours 6 F at 1.97–2.22 Å
V ×1 at 0.9723 0.6914 0.1385; neighbours 3 F at 1.88–1.99 Å, 3 O at 1.94–2.06 Å
V ×1 at 0.4768 0.5532 0.3557; neighbours 6 O at 1.96–2.08 Å
V ×1 at 0.4671 0.0451 0.3530; neighbours 6 O at 1.81–2.03 Å
V ×1 at 0.9679 0.2009 0.1470; neighbours 3 O at 1.80–1.94 Å, 3 F at 1.87–2.00 Å
V ×1 at 0.5338 0.4408 0.6318; neighbours 3 F at 1.89–2.03 Å, 3 O at 1.94–2.03 Å
V ×1 at 0.5344 0.9422 0.6322; neighbours 3 F at 1.89–2.01 Å, 3 O at 1.95–2.04 Å
O ×1 at 0.7181 0.6353 0.5281; neighbours 2 Li at 1.96 Å, 3 V at 1.99–2.04 Å
O ×1 at 0.7153 0.1358 0.5260; neighbours 2 Li at 1.95 Å, 3 V at 1.99–2.03 Å
O ×1 at 0.7062 0.2517 0.2770; neighbours 3 V at 1.80–2.08 Å, 1 Li at 2.09 Å
O ×1 at 0.6941 0.7717 0.2846; neighbours 3 V at 1.93–1.97 Å, 1 Li at 2.03 Å
O ×1 at 0.3117 0.3497 0.4608; neighbours 1 Li at 1.82 Å, 3 V at 1.94–1.99 Å
O ×1 at 0.3057 0.8587 0.4617; neighbours 1 Li at 1.81 Å, 3 V at 1.94–2.01 Å
O ×1 at 0.1643 0.4819 0.2250; neighbours 3 V at 1.88–1.96 Å
O ×1 at 0.1841 0.9992 0.2280; neighbours 3 V at 1.81–2.06 Å
F ×1 at 0.8187 0.5133 0.7691; neighbours 1 V at 1.89 Å, 2 Li at 1.97 Å
F ×1 at 0.8216 0.0136 0.7679; neighbours 1 V at 1.89 Å, 2 Li at 1.97 Å
F ×1 at 0.7703 0.3932 0.0471; neighbours 2 V at 1.96–1.99 Å, 1 Li at 2.22 Å
F ×1 at 0.7784 0.8991 0.0469; neighbours 2 V at 1.97–2.00 Å, 1 Li at 2.19 Å
F ×1 at 0.3293 0.7410 0.7209; neighbours 2 V at 1.97–2.03 Å, 1 Li at 2.01 Å
F ×1 at 0.3313 0.2403 0.7227; neighbours 2 V at 1.97–2.01 Å, 1 Li at 2.00 Å
F ×1 at 0.1761 0.6135 0.9733; neighbours 1 V at 1.88 Å, 2 Li at 1.98 Å
F ×1 at 0.1670 0.1164 0.9817; neighbours 1 V at 1.87 Å, 2 Li at 2.01 Å
Volume 138.8 Å³ per formula unit, formation energy -3503 kJ/mol

### LiV2OF5
Space group P1 (No. 1), 9 atoms in the conventional cell
Cell: a = 5.014 Å, b = 5.048 Å, c = 5.389 Å, α = 91.01 °, β = 117.72 °, γ = 118.37 °
Li ×1 at 0.7001 0.3426 0.0865; neighbours 4 F at 1.92–2.10 Å, 1 O at 1.96 Å
V ×1 at 0.3197 0.6756 0.9876; neighbours 1 O at 1.81 Å, 5 F at 1.92–2.04 Å
V ×1 at 0.3179 0.1474 0.4544; neighbours 1 O at 1.81 Å, 5 F at 1.95–2.04 Å
O ×1 at 0.4290 0.0215 0.2197; neighbours 2 V at 1.81 Å, 1 Li at 1.96 Å
F ×1 at 0.2409 0.3088 0.7462; neighbours 2 V at 2.01–2.03 Å, 1 Li at 2.09 Å
F ×1 at 0.1587 0.3990 0.2244; neighbours 1 Li at 1.92 Å, 2 V at 1.97–2.04 Å
F ×1 at 0.8193 0.5191 0.7225; neighbours 2 V at 1.92–1.99 Å
F ×1 at 0.4601 0.9414 0.7476; neighbours 2 V at 1.95–1.99 Å, 1 Li at 2.10 Å
F ×1 at 0.8081 0.7553 0.2242; neighbours 1 Li at 1.92 Å, 2 V at 1.98–2.04 Å
Volume 101.1 Å³ per formula unit, formation energy -2625 kJ/mol